Mixtures of solids and their lowest-energy products at 0 K (computed)

5 Li2O + Tc2O7 = 3 Li2O2 + 2 Li2TcO3   -23 ± 9 kcal/mol
TlI3 + NiI2: no products of lower energy found
AcI3 + Er: no products of lower energy found
CuF2 + Rh: no products of lower energy found
AlCl3 + 3 Na = Al + 3 NaCl   -126 ± 3 kcal/mol
PrF3 + Xe: no products of lower energy found
Rh2O3 + 2 Er = 2 Rh + Er2O3   -355 ± 3 kcal/mol
3 PtO2 + 4 Gd = 3 Pt + 2 Gd2O3   -760 ± 6 kcal/mol

* * *

3 CuO + 2 Tb = 3 Cu + Tb2O3
Formation energies (eV): CuO -1.609; Tb 0.000; Cu 0.000; Tb2O3 -19.273.
ΔE = 3×(0.000) + 1×(-19.273) − 3×(-1.609) − 2×(0.000) ≈ -14.45 ± 0.16 eV

Nb2O5 + 10 Li = 2 Nb + 5 Li2O
Formation energies (eV): Nb2O5 -19.89; Li 0.00; Nb 0.00; Li2O -6.23.
ΔE = 2×(0.00) + 5×(-6.23) − 1×(-19.89) − 10×(0.00) = -11.26 ± 0.3 eV

Al2Se3 + 2 Ho = 2 Al + Ho2Se3
Formation energies (eV): Al2Se3 -5.27; Ho 0.00; Al 0.00; Ho2Se3 -10.76.
ΔE = 2×(0.00) + 1×(-10.76) − 1×(-5.27) − 2×(0.00) = -5.49 ± 0.3 eV

TaF5 + PrF3: no products of lower energy found

Tb2O3 + Pr2O3: no products of lower energy found

TmCl3 + Fe: no products of lower energy found

AgBr + NbBr5: no products of lower energy found

Al2Se3 + PtSe2: no products of lower energy found